Crystal structures (calculated, ±3 kJ/mol per atom)

V3C2P2N6O14
Space group C2/c (No. 15), 108 atoms in the conventional cell
Cell: a = 12.926 Å, b = 7.073 Å, c = 17.351 Å, β = 109.08 °
V ×8 at 0.7202 0.4869 0.7348
V ×4 at 0.0000 0.7245 0.7500
P ×8 at 0.7756 0.7843 0.6169
C ×8 at 0.9455 0.8832 0.0642
N ×8 at 0.9042 0.7813 0.0978
N ×8 at 0.0104 0.4573 0.0280
N ×8 at 0.0003 0.0175 0.0357
O ×8 at 0.0896 0.9541 0.7185
O ×8 at 0.7628 0.2708 0.7260
O ×8 at 0.7249 0.6029 0.6349
O ×8 at 0.9199 0.5690 0.7754
O ×8 at 0.7648 0.4600 0.8524
O ×8 at 0.8997 0.7720 0.6431
O ×8 at 0.7309 0.8266 0.5202
Volume 374.8 Å³ per formula unit, formation energy -3112 kJ/mol

Zn4C3P3N3O13
Space group P2_1 (No. 4), 52 atoms in the conventional cell
Cell: a = 7.111 Å, b = 14.957 Å, c = 7.522 Å, β = 90.44 °
Zn ×2 at 0.7694 0.2904 0.5041
Zn ×2 at 0.4466 0.3054 0.1936
Zn ×2 at 0.7006 0.4676 0.2436
Zn ×2 at 0.4020 0.4283 0.5500
P ×2 at 0.6731 0.3805 0.8694
P ×2 at 0.4785 0.1415 0.4272
P ×2 at 0.0682 0.3844 0.2886
C ×2 at 0.7978 0.1063 0.0175
C ×2 at 0.3594 0.5819 0.0810
C ×2 at 0.1269 0.1532 0.5366
N ×2 at 0.9298 0.1244 0.1012
N ×2 at 0.4887 0.5591 0.1623
N ×2 at 0.9902 0.1941 0.5533
O ×2 at 0.5693 0.3799 0.3769
O ×2 at 0.9124 0.3170 0.2829
O ×2 at 0.8020 0.3587 0.7205
O ×2 at 0.5556 0.2089 0.5552
O ×2 at 0.5875 0.2967 0.9646
O ×2 at 0.2183 0.3724 0.1522
O ×2 at 0.4156 0.1802 0.2521
O ×2 at 0.7553 0.4472 0.9967
O ×2 at 0.2730 0.1044 0.5259
O ×2 at 0.9852 0.4830 0.2803
O ×2 at 0.1427 0.3978 0.4816
O ×2 at 0.4707 0.4090 0.8057
O ×2 at 0.5816 0.0553 0.4172
Volume 400.0 Å³ per formula unit, formation energy -3268 kJ/mol